Relaxed crystal structures (computed, machine-learned potential, ±6 kJ/mol per atom)

### TmAgTe2
Space group P3m1 (No. 156), 4 atoms in the conventional cell
Cell: a = 4.390 Å, c = 7.300 Å
Tm ×1 at 0.6667 0.3333 0.9820; neighbours 6 Te at 2.99–3.09 Å, 3 Ag at 3.92 Å, 6 Tm at 4.39 Å
Ag ×1 at 0.3333 0.6667 0.3913; neighbours 4 Te at 2.72–2.82 Å, 3 Tm at 3.92 Å
Te ×1 at 0.3333 0.6667 0.7637; neighbours 1 Ag at 2.72 Å, 3 Tm at 2.99 Å
Te ×1 at 0.0000 0.0000 0.2231; neighbours 3 Ag at 2.82 Å, 3 Tm at 3.09 Å
Volume 121.8 Å³ per formula unit, formation energy -401 kJ/mol

### YAgTe2
Space group P3m1 (No. 156), 4 atoms in the conventional cell
Cell: a = 4.420 Å, c = 7.304 Å
Y ×1 at 0.0000 0.0000 0.9838; neighbours 6 Te at 3.02–3.12 Å, 3 Ag at 3.91 Å, 6 Y at 4.42 Å
Ag ×1 at 0.3333 0.6667 0.3899; neighbours 4 Te at 2.72–2.81 Å, 3 Y at 3.91 Å
Te ×1 at 0.3333 0.6667 0.7624; neighbours 1 Ag at 2.72 Å, 3 Y at 3.02 Å
Te ×1 at 0.6667 0.3333 0.2289; neighbours 3 Ag at 2.81 Å, 3 Y at 3.12 Å
Volume 123.6 Å³ per formula unit, formation energy -414 kJ/mol

### ThAg2
Space group P6/mmm (No. 191), 3 atoms in the conventional cell
Cell: a = 4.851 Å, c = 3.281 Å
Th ×1 at 0.0000 0.0000 0.0000; neighbours 12 Ag at 3.25 Å, 8 Th at 3.28–4.85 Å
Ag ×2 at 0.3333 0.6667 0.5000; neighbours 5 Ag at 2.80–3.28 Å, 6 Th at 3.25 Å
Volume 66.9 Å³ per formula unit, formation energy -43 kJ/mol

### Th14Ag51
Space group P-6 (No. 174), 65 atoms in the conventional cell
Cell: a = 12.765 Å, c = 9.349 Å
Th ×2 at 0.6667 0.3333 0.3052; neighbours 15 Ag at 3.10–3.31 Å, 1 Th at 3.64 Å
Th ×3 at 0.9319 0.2196 0.0000; neighbours 17 Ag at 3.11–4.31 Å, 3 Th at 4.38–4.99 Å
Th ×3 at 0.3836 0.4490 0.0000; neighbours 16 Ag at 2.98–4.18 Å, 3 Th at 4.38–4.99 Å
Th ×3 at 0.3410 0.8658 0.5000; neighbours 14 Ag at 3.10–3.37 Å, 3 Th at 4.08–4.32 Å
Th ×3 at 0.9958 0.8055 0.5000; neighbours 14 Ag at 3.10–3.31 Å, 3 Th at 4.08–4.26 Å
Ag ×6 at 0.2894 0.8419 0.1530; neighbours 8 Ag at 2.78–3.62 Å, 4 Th at 3.21–3.29 Å
Ag ×6 at 0.0511 0.8329 0.1517; neighbours 7 Ag at 2.79–3.03 Å, 4 Th at 3.19–3.33 Å
Ag ×6 at 0.9971 0.2288 0.3297; neighbours 7 Ag at 2.79–3.18 Å, 4 Th at 3.10–3.22 Å
Ag ×6 at 0.3297 0.4376 0.3319; neighbours 8 Ag at 2.81–3.62 Å, 4 Th at 3.10–3.18 Å
Ag ×1 at 0.3333 0.6667 0.0000; neighbours 8 Ag at 2.74–2.94 Å, 3 Th at 3.15 Å
Ag ×1 at 0.0000 0.0000 0.0000; neighbours 8 Ag at 2.74–2.89 Å, 3 Th at 3.32 Å
Ag ×2 at 0.3333 0.6667 0.2936; neighbours 7 Ag at 2.74–2.92 Å, 6 Th at 3.15–4.18 Å
Ag ×2 at 0.0000 0.0000 0.2932; neighbours 7 Ag at 2.74–2.96 Å, 6 Th at 3.13–4.31 Å
Ag ×6 at 0.4771 0.0676 0.2346; neighbours 8 Ag at 2.78–3.12 Å, 4 Th at 3.10–3.37 Å
Ag ×6 at 0.8650 0.6048 0.2419; neighbours 8 Ag at 2.81–3.12 Å, 4 Th at 3.11–3.36 Å
Ag ×3 at 0.8452 0.2749 0.5000; neighbours 8 Ag at 2.75–2.90 Å, 4 Th at 3.25–3.28 Å
Ag ×3 at 0.4856 0.3928 0.5000; neighbours 8 Ag at 2.75–2.91 Å, 4 Th at 3.18–3.31 Å
Ag ×3 at 0.6516 0.2017 0.0000; neighbours 6 Ag at 2.76–2.98 Å, 5 Th at 2.98–4.07 Å
Volume 1319.3 Å³ per formula unit, formation energy -843 kJ/mol

### Ti2Ag
Space group I4/mmm (No. 139), 6 atoms in the conventional cell
Cell: a = 2.949 Å, c = 11.778 Å
Ti ×4 at 0.5000 0.5000 0.8296; neighbours 8 Ti at 2.80–2.95 Å, 4 Ag at 2.89 Å
Ag ×2 at 0.0000 0.0000 0.0000; neighbours 8 Ti at 2.89 Å, 4 Ag at 2.95 Å
Volume 51.2 Å³ per formula unit, formation energy -12 kJ/mol

### Ti3Ag
Space group Pm-3m (No. 221), 4 atoms in the conventional cell
Cell: a = 4.085 Å
Ti ×3 at 0.0000 0.0000 0.5000; neighbours 4 Ag at 2.89 Å, 8 Ti at 2.89 Å
Ag ×1 at 0.5000 0.5000 0.5000; neighbours 12 Ti at 2.89 Å
Volume 68.1 Å³ per formula unit, formation energy 45 kJ/mol